# Relaxed crystal structures (calculated, ±0.07 eV per atom)

PuPb2
Space group I4_1/amd (No. 141), 24 atoms in the conventional cell, origin choice 2
Cell: a = 4.658 Å, c = 30.158 Å
Pu ×8 at 0.5000 0.2500 0.2010
Pb ×8 at 0.0000 0.7500 0.8759
Pb ×8 at 0.0000 0.7500 0.0370
Volume 81.8 Å³ per formula unit, formation energy -1.24 eV per formula unit

Rb2PdTe2
Space group Immm (No. 71), 10 atoms in the conventional cell
Cell: a = 3.991 Å, b = 8.043 Å, c = 10.550 Å
Rb ×4 at 0.0000 0.5000 0.6995
Te ×4 at 0.5000 0.2175 0.5000
Pd ×2 at 0.0000 0.0000 0.5000
Volume 169.3 Å³ per formula unit, formation energy -4.63 eV per formula unit

UH18C4N2Se2O11
Space group P2_12_12_1 (No. 19), 152 atoms in the conventional cell
Cell: a = 7.464 Å, b = 12.158 Å, c = 16.394 Å
U ×4 at 0.8812 0.6532 0.7581
H ×4 at 0.4992 0.5877 0.7257
H ×4 at 0.4966 0.7146 0.7257
H ×4 at 0.7743 0.5449 0.5437
H ×4 at 0.5726 0.4829 0.5089
H ×4 at 0.7804 0.4328 0.4729
H ×4 at 0.6528 0.2292 0.6270
H ×4 at 0.7052 0.2482 0.5211
H ×4 at 0.4975 0.2952 0.5606
H ×4 at 0.1757 0.3676 0.8851
H ×4 at 0.3986 0.3528 0.8879
H ×4 at 0.1787 0.5426 0.9312
H ×4 at 0.3624 0.5346 0.8631
H ×4 at 0.3987 0.5273 0.9712
H ×4 at 0.1593 0.3705 0.0314
H ×4 at 0.3947 0.3485 0.0339
H ×4 at 0.2514 0.2463 0.9919
H ×4 at 0.8504 0.3823 0.6121
H ×4 at 0.6490 0.4240 0.6417
C ×4 at 0.7114 0.4687 0.5248
C ×4 at 0.6386 0.2825 0.5743
C ×4 at 0.3099 0.5063 0.9211
C ×4 at 0.2723 0.3340 0.9996
Se ×4 at 0.7905 0.3591 0.8149
Se ×4 at 0.2141 0.4431 0.6839
N ×4 at 0.2895 0.3852 0.9180
N ×4 at 0.7186 0.3905 0.5938
O ×4 at 0.8627 0.6559 0.6496
O ×4 at 0.9027 0.6542 0.8660
O ×4 at 0.7493 0.4742 0.7648
O ×4 at 0.6011 0.3069 0.8450
O ×4 at 0.8738 0.2751 0.7450
O ×4 at 0.9271 0.3785 0.8896
O ×4 at 0.1231 0.5321 0.7478
O ×4 at 0.0856 0.4183 0.6066
O ×4 at 0.2466 0.3313 0.7393
O ×4 at 0.4081 0.4906 0.6561
O ×4 at 0.5482 0.6515 0.7546
Volume 371.9 Å³ per formula unit, formation energy -31.31 eV per formula unit

WFeSi
Space group Amm2 (No. 38), 24 atoms in the conventional cell
Cell: a = 7.489 Å, b = 4.780 Å, c = 8.266 Å
Fe ×4 at 0.7408 0.5000 0.4975
Fe ×4 at 0.0000 0.7435 0.0892
Si ×2 at 0.0000 0.5000 0.3358
Si ×4 at 0.5000 0.2536 0.9136
Si ×2 at 0.5000 0.5000 0.6663
W ×4 at 0.8098 0.5000 0.8326
W ×4 at 0.6808 0.5000 0.1660
Volume 37.0 Å³ per formula unit, formation energy -0.45 eV per formula unit

---

# Relaxed crystal structure (±0.07 eV/atom)

### Pu2Pd2Sn
Space group P4/mbm (No. 127), 10 atoms in the conventional cell
Cell: a = 7.492 Å, c = 3.918 Å
Pu ×4 at 0.1752 0.6752 0.5000; neighbours 6 Pd at 2.85–3.02 Å, 4 Sn at 3.39 Å, 7 Pu at 3.71–3.92 Å
Sn ×2 at 0.0000 0.0000 0.0000; neighbours 4 Pd at 2.94 Å, 8 Pu at 3.39 Å
Pd ×4 at 0.3711 0.8711 0.0000; neighbours 1 Pd at 2.73 Å, 6 Pu at 2.85–3.02 Å, 2 Sn at 2.94 Å
Volume 110.0 Å³ per formula unit, formation energy -0.759 eV/atom
Same arrangement of atoms: Tm2Cu2Cd, La2Rh2Cd, Nd2Rh2In, Np2Pd2In

---

# PuPd polymorphs (±7 meV/atom)

A) Pnma, 45.0 Å³ per formula unit, relative energy 0 meV/atom; a = 7.250 Å, b = 4.356 Å, c = 5.697 Å
   Pu (0.179, 0.250, 0.863): 7 Pd at 2.95–3.10 Å, 10 Pu at 3.73–4.36 Å
   Pd (0.043, 0.250, 0.352): 2 Pd at 2.83 Å, 7 Pu at 2.95–3.10 Å
B) Fd-3m, 38.1 Å³ per formula unit, relative energy 39 meV/atom; a = 6.727 Å; origin choice 2
   Pu (0.375, 0.875, 0.875): 4 Pu at 2.91 Å, 10 Pd at 2.91–3.36 Å
   Pd (0.875, 0.875, 0.875): 10 Pu at 2.91–3.36 Å, 4 Pd at 2.91 Å

---

# Relaxed crystal structures (±1.5 kcal/mol per atom)

PuPt5
Space group P6/mmm (No. 191), 6 atoms in the conventional cell
Cell: a = 5.307 Å, c = 4.381 Å
Pu ×1 at 0.0000 0.0000 0.0000; neighbours 18 Pt at 3.06–3.44 Å, 2 Pu at 4.38 Å
Pt ×3 at 0.5000 0.5000 0.5000; neighbours 8 Pt at 2.65–2.67 Å, 4 Pu at 3.44 Å
Pt ×2 at 0.6667 0.3333 0.0000; neighbours 9 Pt at 2.67–3.06 Å, 3 Pu at 3.06 Å
Volume 106.9 Å³ per formula unit, formation energy −76 kcal/mol
Same arrangement of atoms: SmCo5, ErZn5, BaPt5, NdIr5

Mo4O11
Space group Pna2_1 (No. 33), 60 atoms in the conventional cell
Cell: a = 24.428 Å, b = 6.744 Å, c = 5.444 Å
Mo ×4 at 0.7948 0.1255 0.2657; neighbours 4 O at 1.74–1.77 Å
Mo ×4 at 0.8532 0.8028 0.7420; neighbours 6 O at 1.75–2.15 Å
Mo ×4 at 0.9132 0.4782 0.2499; neighbours 6 O at 1.79–2.10 Å
Mo ×4 at 0.9717 0.1581 0.7486; neighbours 6 O at 1.87–2.00 Å
O ×4 at 0.0025 0.9905 0.9837; neighbours 2 Mo at 1.87 Å
O ×4 at 0.8361 0.3392 0.2413; neighbours 2 Mo at 1.76–2.10 Å
O ×4 at 0.7759 0.6747 0.7350; neighbours 2 Mo at 1.77–2.08 Å
O ×4 at 0.9396 0.3143 0.0196; neighbours 2 Mo at 1.79–1.98 Å
O ×4 at 0.0661 0.6617 0.0137; neighbours 2 Mo at 1.79–1.99 Å
O ×4 at 0.8771 0.6370 0.9648; neighbours 2 Mo at 1.75–2.08 Å
O ×4 at 0.1290 0.3221 0.9691; neighbours 2 Mo at 1.76–2.07 Å
O ×4 at 0.8140 0.9570 0.0390; neighbours 2 Mo at 1.74–2.15 Å
O ×4 at 0.1938 0.9821 0.0551; neighbours 2 Mo at 1.76–2.11 Å
O ×4 at 0.9685 0.6573 0.2468; neighbours 2 Mo at 1.81–1.92 Å
O ×4 at 0.9059 0.9820 0.7521; neighbours 2 Mo at 1.77–2.00 Å
Volume 224.2 Å³ per formula unit, formation energy −677 kcal/mol

CrGe2O6
Space group P2_1/c (No. 14), 36 atoms in the conventional cell
Cell: a = 9.360 Å, b = 8.712 Å, c = 5.439 Å, β = 102.36 °
Cr ×4 at 0.7460 0.3446 0.4635; neighbours 6 O at 1.77–2.08 Å
Ge ×4 at 0.5519 0.6634 0.3214; neighbours 4 O at 1.72–1.76 Å
Ge ×4 at 0.9507 0.6574 0.7043; neighbours 4 O at 1.71–1.81 Å
O ×4 at 0.8923 0.7065 0.9740; neighbours 2 Ge at 1.72 Å
O ×4 at 0.6307 0.7383 0.6109; neighbours 2 Ge at 1.72 Å
O ×4 at 0.8905 0.0263 0.1327; neighbours 1 Ge at 1.71 Å, 1 Cr at 1.85 Å
O ×4 at 0.6048 0.0298 0.8157; neighbours 1 Ge at 1.76 Å, 1 Cr at 1.77 Å
O ×4 at 0.3610 0.6766 0.2526; neighbours 1 Ge at 1.75 Å, 2 Cr at 2.01 Å
O ×4 at 0.1475 0.6813 0.7828; neighbours 1 Ge at 1.81 Å, 2 Cr at 1.85–2.08 Å
Volume 108.3 Å³ per formula unit, formation energy −387 kcal/mol

RbLiMg14O15
Space group Pmm2 (No. 25), 31 atoms in the conventional cell
Cell: a = 4.290 Å, b = 8.598 Å, c = 8.358 Å
Rb ×1 at 0.0000 0.0000 0.9030; neighbours 9 O at 2.30–3.22 Å
Li ×1 at 0.0000 0.5000 0.0194; neighbours 6 O at 1.98–2.38 Å
Mg ×1 at 0.0000 0.5000 0.4981; neighbours 6 O at 1.94–2.29 Å
Mg ×1 at 0.0000 0.0000 0.4764; neighbours 5 O at 1.88–2.17 Å
Mg ×2 at 0.5000 0.7379 0.0076; neighbours 6 O at 2.05–2.25 Å
Mg ×2 at 0.5000 0.7509 0.5030; neighbours 6 O at 2.06–2.16 Å
Mg ×1 at 0.5000 0.5000 0.7602; neighbours 6 O at 2.01–2.25 Å
Mg ×1 at 0.5000 0.0000 0.7482; neighbours 4 O at 1.95–2.11 Å
Mg ×1 at 0.5000 0.5000 0.2480; neighbours 6 O at 2.07–2.18 Å
Mg ×1 at 0.5000 0.0000 0.2347; neighbours 6 O at 1.95–2.34 Å
Mg ×2 at 0.0000 0.7151 0.7619; neighbours 5 O at 1.86–2.18 Å
Mg ×2 at 0.0000 0.7501 0.2386; neighbours 6 O at 2.00–2.36 Å
O ×1 at 0.0000 0.5000 0.7349; neighbours 5 Mg at 1.86–2.16 Å, 1 Li at 2.38 Å
O ×1 at 0.0000 0.5000 0.2658; neighbours 5 Mg at 1.94–2.16 Å, 1 Li at 2.06 Å
O ×1 at 0.0000 0.0000 0.2511; neighbours 5 Mg at 1.88–2.15 Å, 1 Rb at 2.91 Å
O ×2 at 0.5000 0.7612 0.7555; neighbours 6 Mg at 2.05–2.25 Å, 2 Rb at 3.22 Å
O ×2 at 0.5000 0.7510 0.2567; neighbours 6 Mg at 2.06–2.16 Å
O ×1 at 0.5000 0.5000 0.0006; neighbours 4 Mg at 2.01–2.07 Å, 2 Li at 2.15 Å
O ×1 at 0.5000 0.0000 0.0012; neighbours 4 Mg at 1.95–2.25 Å, 2 Rb at 2.30 Å
O ×1 at 0.5000 0.5000 0.5082; neighbours 6 Mg at 2.11–2.18 Å
O ×1 at 0.5000 0.0000 0.5144; neighbours 6 Mg at 1.95–2.34 Å
O ×2 at 0.0000 0.7297 0.9997; neighbours 1 Li at 1.98 Å, 4 Mg at 1.99–2.15 Å, 1 Rb at 2.46 Å
O ×2 at 0.0000 0.7655 0.5200; neighbours 6 Mg at 2.05–2.36 Å
Volume 308.3 Å³ per formula unit, formation energy −1956 kcal/mol

---

# PuPt3 polymorphs (±3 kJ/mol)

1) P6_3/mmc, 69.2 Å³ per formula unit, energy above the lowest 8.4 kJ/mol; a = 5.754 Å, c = 4.829 Å
   Pu (0.667, 0.333, 0.250): 12 Pt at 2.88–2.96 Å, 6 Pu at 4.11 Å
   Pt (0.324, 0.162, 0.750): 8 Pt at 2.80–2.96 Å, 4 Pu at 2.88–2.96 Å
2) Pm-3m, 69.1 Å³ per formula unit, energy above the lowest 0.0 kJ/mol; a = 4.103 Å
   Pu (0.000, 0.000, 0.000): 12 Pt at 2.90 Å, 6 Pu at 4.10 Å
   Pt (0.000, 0.500, 0.500): 8 Pt at 2.90 Å, 4 Pu at 2.90 Å
3) I-42d, 72.8 Å³ per formula unit, energy above the lowest 68.0 kJ/mol; a = 10.313 Å, c = 5.472 Å
   Pu (0.250, 0.496, 0.375): 13 Pt at 2.79–3.57 Å, 4 Pu at 3.89 Å
   Pt (0.964, 0.126, 0.676): 7 Pt at 2.61–2.94 Å, 4 Pu at 2.79–3.38 Å
   Pt (0.250, 0.718, 0.875): 8 Pt at 2.82–2.94 Å, 5 Pu at 2.90–3.57 Å

---

# Rb2LiPuCl4O2 polymorphs (±6 kJ/mol)

1) C2/m, 254.4 Å³ per formula unit, relative energy 92.7 kJ/mol
   Rb: 1 O at 2.85 Å, 6 Cl at 3.22–3.93 Å
   Li: 4 Cl at 2.40 Å
   Pu: 2 O at 1.80 Å, 4 Cl at 2.79 Å
   Cl: 1 Li at 2.40 Å, 1 Pu at 2.79 Å, 3 Rb at 3.22–3.93 Å
   O: 1 Pu at 1.80 Å, 1 Rb at 2.85 Å

2) P1, 232.0 Å³ per formula unit, relative energy 0.0 kJ/mol
   Rb: 8 Cl at 3.36–3.41 Å, 2 O at 3.33–3.42 Å
   Li: 1 O at 2.03 Å, 4 Cl at 2.53–2.55 Å
   Pu: 2 O at 1.79–1.82 Å, 4 Cl at 2.74 Å
   Cl: 1 Li at 2.53–2.55 Å, 1 Pu at 2.74 Å, 4 Rb at 3.36–3.41 Å
   O: 1 Pu at 1.79–1.82 Å, 0 to 1 Li at 2.03 Å, 2 Rb at 3.33–3.42 Å

3) Cm, 243.2 Å³ per formula unit, relative energy 32.1 kJ/mol
   Rb: 3 O at 2.91–3.71 Å, 8 Cl at 3.34–3.60 Å
   Li: 1 O at 1.88 Å, 4 Cl at 2.48–2.72 Å
   Pu: 2 O at 1.79–1.84 Å, 4 Cl at 2.73–2.75 Å
   Cl: 1 Li at 2.48–2.72 Å, 1 Pu at 2.73–2.75 Å, 4 Rb at 3.34–3.60 Å
   O: 1 Pu at 1.79–1.84 Å, 3 Rb at 2.91–3.71 Å, 0 to 1 Li at 1.88 Å

4) C2/m, 250.6 Å³ per formula unit, relative energy 93.0 kJ/mol
   Rb: 1 O at 2.83 Å, 6 Cl at 3.28–3.36 Å
   Li: 4 Cl at 2.44 Å
   Pu: 2 O at 1.79 Å, 4 Cl at 2.83 Å
   Cl: 1 Li at 2.44 Å, 1 Pu at 2.83 Å, 3 Rb at 3.28–3.36 Å
   O: 1 Pu at 1.79 Å, 1 Rb at 2.83 Å

---

# Pu5Rh3 polymorphs (±7 meV/atom)

a) P4/ncc, 173.0 Å³ per formula unit, energy above the lowest 0 meV/atom
   Pu: 10 Pu at 2.87–3.55 Å, 4 Rh at 2.89 Å
   Pu: 6 Rh at 2.86–3.30 Å, 10 Pu at 3.07–4.65 Å
   Rh: 2 Rh at 2.87 Å, 8 Pu at 2.94 Å
   Rh: 10 Pu at 2.86–3.30 Å
b) P4/ncc, 173.6 Å³ per formula unit, energy above the lowest 0 meV/atom
   Pu: 10 Pu at 2.88–3.61 Å, 4 Rh at 2.89 Å
   Pu: 6 Rh at 2.87–3.42 Å, 10 Pu at 3.09–4.51 Å
   Rh: 2 Rh at 2.88 Å, 8 Pu at 2.93–2.95 Å
   Rh: 10 Pu at 2.87–3.42 Å

---

# Pu–S compounds (±0.9 kcal/mol per atom of the compound)

- PuS: S per Pu 1.00, formation energy per Pu −99 kcal/mol, formation energy per S −99 kcal/mol
- Pu2S3: S per Pu 1.50, formation energy per Pu −125 kcal/mol, formation energy per S −84 kcal/mol
- PuS2: S per Pu 2.00, formation energy per Pu −125 kcal/mol, formation energy per S −62 kcal/mol

2 PuS + S → Pu2S3: −53 ± 10 kcal/mol, or −53 per S